Relaxed crystal structure (computed, from a machine-learned potential, ±0.03 eV per atom)

MgCu2O4
Space group Cm (No. 8), 28 atoms in the conventional cell
Cell: a = 10.250 Å, b = 5.770 Å, c = 5.722 Å, β = 123.02 °
Mg ×2 at 0.5164 0.5000 0.9973
Mg ×2 at 0.6257 0.0000 0.3749
Cu ×2 at 0.7409 0.5000 0.7536
Cu ×4 at 0.8743 0.2473 0.3746
Cu ×2 at 0.6269 0.0000 0.8767
O ×2 at 0.8829 0.5000 0.1506
O ×4 at 0.6034 0.7735 0.6259
O ×2 at 0.8498 0.5000 0.5757
O ×2 at 0.8967 0.0000 0.1735
O ×4 at 0.6464 0.7773 0.1255
O ×2 at 0.8623 0.0000 0.5954
Volume 70.9 Å³ per formula unit, formation energy −8.19 eV per formula unit